# Lowest-energy products of mixtures of solids, 0 K (calculated, from a machine-learned potential)

MnBr2 + Co: no products of lower energy found
18 ZrI4 + 24 In -> 21 InI + 17 ZrI3 + ZrIn3   -110 ± 18 kcal/mol


Fe2O3 + B2O3 -> 2 FeBO3   -0.14 ± 0.17 eV
RuCl3 + PmCl3: no products of lower energy found
CrF3 + Ir: no products of lower energy found
Li2O + Pb: no products of lower energy found
3 Ga2S3 + 3 U -> 2 Ga + 4 GaS + U3S5   -8.81 ± 1.6 eV
3 ZnSe + 2 Tm -> 3 Zn + Tm2Se3   -5.13 ± 0.3 eV
Ag2O + Co -> 2 Ag + CoO   -2.05 ± 0.08 eV
2 Ag2S + K2S -> K2Ag4S3   -0.91 ± 0.2 eV
Ga2Se3 + 2 Sc -> 2 Ga + Sc2Se3   -6.14 ± 0.3 eV
Nd2Te3 + Sm2Te3: no products of lower energy found


MoCl6 + AuCl3: no products of lower energy found
GeI4 + FeI2: no products of lower energy found
MnCl2 + NdCl3: no products of lower energy found
NdBr3 + Ce → Nd + CeBr3   -23 ± 10 kJ/mol
HfO2 + Tc: no products of lower energy found
Sb2Te3 + 3 Pt → PtSb2 + Pt2Te3   -277 ± 30 kJ/mol
Na2Te + PbTe: no products of lower energy found
BiI3 + HfI4: no products of lower energy found


IrSe2 + 4 Na = Ir + 2 Na2Se   -6.45 ± 0.3 eV
ScCl3 + EuCl3: no products of lower energy found
PtCl2 + 2 Hg = Pt + Hg2Cl2   -1.35 ± 0.1 eV
ThI4 + Tl: no products of lower energy found


AlBr3 + YBr3: no products of lower energy found
PbS + ThS2: no products of lower energy found
SnSe + Li2Se: no products of lower energy found
As2Se3 + 2 Dy → 2 As + Dy2Se3   -979 ± 30 kJ/mol


3 IrO2 + 4 Gd = 3 Ir + 2 Gd2O3   -700 ± 6 kcal/mol
SbF5 + MoF6: no products of lower energy found